Relaxed crystal structures (computed, ±5 kJ/mol per atom)

### Sc2Au2Sn
Space group P4/mbm (No. 127), 10 atoms in the conventional cell
Cell: a = 7.527 Å, c = 3.493 Å
Sc ×4 at 0.6668 0.8332 0.0000; neighbours 6 Au at 2.78–2.85 Å, 4 Sn at 3.30 Å, 7 Sc at 3.49–3.97 Å
Sn ×2 at 0.5000 0.5000 0.5000; neighbours 4 Au at 2.95 Å, 8 Sc at 3.30 Å
Au ×4 at 0.8700 0.6300 0.5000; neighbours 1 Au at 2.77 Å, 6 Sc at 2.78–2.85 Å, 2 Sn at 2.95 Å
Volume 99.0 Å³ per formula unit, formation energy -372 kJ/mol
Same arrangement of atoms: Lu2Au2Sn, Zr2Au2In, U2Ir2Sn, Tm2Au2Sn

### CaFe2O5
Space group Pmmn (No. 59), 16 atoms in the conventional cell, origin choice 2
Cell: a = 3.494 Å, b = 11.232 Å, c = 5.550 Å
Ca ×2 at 0.7500 0.2500 0.5716; neighbours 8 O at 2.27–2.68 Å
Fe ×4 at 0.2500 0.1041 0.9943; neighbours 5 O at 1.87–2.00 Å
O ×2 at 0.7500 0.7500 0.1671; neighbours 2 Fe at 1.87 Å, 2 Ca at 2.27 Å
O ×4 at 0.2500 0.5596 0.1363; neighbours 3 Fe at 1.96–2.00 Å, 1 Ca at 2.68 Å
O ×4 at 0.2500 0.1831 0.3129; neighbours 1 O at 1.50 Å, 1 Fe at 1.98 Å, 2 Ca at 2.38 Å
Volume 108.9 Å³ per formula unit, formation energy -1418 kJ/mol